## Crystal structures (calculated, from a machine-learned potential, ±0.03 eV per atom)

### MgV6O5F19
Space group P1 (No. 1), 31 atoms in the conventional cell
Cell: a = 4.945 Å, b = 5.343 Å, c = 14.741 Å, α = 82.26 °, β = 87.92 °, γ = 88.45 °
Mg ×1 at 0.0466 0.9947 0.5175; neighbours 5 F at 1.89–2.00 Å
V ×1 at 0.0329 0.0161 0.0008; neighbours 5 F at 1.71–1.94 Å, 1 O at 2.15 Å
V ×1 at 0.5241 0.1226 0.6838; neighbours 4 F at 1.69–1.95 Å, 2 O at 1.90–1.99 Å
V ×1 at 0.9295 0.4606 0.3232; neighbours 2 O at 1.66–2.10 Å, 4 F at 1.75–2.21 Å
V ×1 at 0.5415 0.5364 0.0086; neighbours 1 O at 1.59 Å, 5 F at 1.73–2.24 Å
V ×1 at 0.9704 0.5914 0.6947; neighbours 2 O at 1.64–1.67 Å, 4 F at 1.73–2.38 Å
V ×1 at 0.4657 0.9474 0.3190; neighbours 2 O at 1.61–1.97 Å, 4 F at 1.71–2.08 Å
O ×1 at 0.7405 0.6890 0.3609; neighbours 2 V at 1.66–1.97 Å
O ×1 at 0.6993 0.7685 0.0371; neighbours 2 V at 1.59–2.15 Å
O ×1 at 0.7378 0.8032 0.7152; neighbours 2 V at 1.64–1.99 Å
O ×1 at 0.6331 0.1822 0.3434; neighbours 2 V at 1.61–2.10 Å
O ×1 at 0.8179 0.3132 0.7140; neighbours 2 V at 1.67–1.90 Å
F ×1 at 0.2569 0.6288 0.2984; neighbours 2 V at 1.87–2.08 Å
F ×1 at 0.8792 0.0473 0.8965; neighbours 1 V at 1.73 Å
F ×1 at 0.6955 0.1145 0.5693; neighbours 1 V at 1.87 Å, 1 Mg at 2.00 Å
F ×1 at 0.8642 0.4743 0.2067; neighbours 1 V at 1.75 Å
F ×1 at 0.3758 0.0789 0.7895; neighbours 1 V at 1.69 Å
F ×1 at 0.0607 0.3039 0.4390; neighbours 1 Mg at 1.89 Å, 1 V at 1.92 Å
F ×1 at 0.3690 0.4212 0.1090; neighbours 1 V at 1.73 Å
F ×1 at 0.8212 0.2896 0.0382; neighbours 2 V at 1.90 Å
F ×1 at 0.2270 0.7211 0.9672; neighbours 2 V at 1.89–1.94 Å
F ×1 at 0.2367 0.9438 0.6341; neighbours 2 V at 1.95–2.38 Å, 1 Mg at 1.97 Å
F ×1 at 0.1488 0.1150 0.2918; neighbours 2 V at 1.81–2.21 Å
F ×1 at 0.6482 0.5394 0.8949; neighbours 1 V at 1.74 Å
F ×1 at 0.9346 0.6567 0.5682; neighbours 1 V at 1.86 Å, 1 Mg at 1.95 Å
F ×1 at 0.5771 0.9451 0.2079; neighbours 1 V at 1.71 Å
F ×1 at 0.1808 0.5944 0.7858; neighbours 1 V at 1.73 Å
F ×1 at 0.3124 0.8575 0.4380; neighbours 1 V at 1.89 Å, 1 Mg at 1.93 Å
F ×1 at 0.1082 0.9176 0.1127; neighbours 1 V at 1.71 Å
F ×1 at 0.3227 0.2094 0.9683; neighbours 2 V at 1.80–2.24 Å
F ×1 at 0.3292 0.4139 0.6423; neighbours 2 V at 1.85–2.16 Å
Volume 385.6 Å³ per formula unit, formation energy −86.46 eV per formula unit

### MgV4O5F7
Space group P1 (No. 1), 17 atoms in the conventional cell
Cell: a = 5.108 Å, b = 5.166 Å, c = 9.135 Å, α = 74.70 °, β = 88.85 °, γ = 61.04 °
Mg ×1 at 0.6709 0.7361 0.8788; neighbours 2 O at 1.96 Å, 3 F at 1.99–2.14 Å
V ×1 at 0.2560 0.5124 0.7471; neighbours 3 O at 1.70–1.95 Å, 3 F at 1.99–2.03 Å
V ×1 at 0.5013 0.9786 0.4897; neighbours 3 O at 1.64–1.96 Å, 3 F at 1.94–2.01 Å
V ×1 at 0.7814 0.4690 0.2623; neighbours 2 O at 1.63–2.00 Å, 4 F at 1.90–1.99 Å
V ×1 at 0.0379 0.9978 0.9893; neighbours 2 O at 1.85–1.88 Å, 4 F at 1.96–2.07 Å
O ×1 at 0.2862 0.7362 0.8811; neighbours 2 V at 1.85–1.95 Å, 1 Mg at 1.96 Å
O ×1 at 0.0511 0.3561 0.8835; neighbours 2 V at 1.88 Å, 1 Mg at 1.97 Å
O ×1 at 0.1189 0.2173 0.3524; neighbours 2 V at 1.63–1.96 Å
O ×1 at 0.7023 0.7684 0.3808; neighbours 2 V at 1.64–2.00 Å
O ×1 at 0.3934 0.6873 0.6091; neighbours 2 V at 1.70–1.92 Å
F ×1 at 0.5628 0.3278 0.4003; neighbours 2 V at 1.90–1.94 Å
F ×1 at 0.6432 0.1426 0.8547; neighbours 1 Mg at 1.99 Å, 2 V at 1.99–2.07 Å
F ×1 at 0.2675 0.2359 0.6263; neighbours 2 V at 2.00 Å
F ×1 at 0.8208 0.8289 0.6601; neighbours 2 V at 1.98–2.03 Å, 1 Mg at 2.14 Å
F ×1 at 0.8947 0.6916 0.0867; neighbours 2 V at 1.97–2.04 Å, 1 Mg at 2.14 Å
F ×1 at 0.7693 0.2450 0.1261; neighbours 2 V at 1.93–2.04 Å
F ×1 at 0.3799 0.8062 0.1504; neighbours 2 V at 1.96–1.99 Å
Volume 201.8 Å³ per formula unit, formation energy −48.52 eV per formula unit

### MgV4O5F7
Space group P1 (No. 1), 17 atoms in the conventional cell
Cell: a = 5.008 Å, b = 5.243 Å, c = 7.449 Å, α = 93.85 °, β = 91.13 °, γ = 90.45 °
Mg ×1 at 0.0169 0.5718 0.7131; neighbours 4 O at 1.94–2.32 Å, 2 F at 1.97–2.13 Å
V ×1 at 0.4845 0.4808 0.4944; neighbours 4 F at 1.87–2.03 Å, 2 O at 1.88–2.05 Å
V ×1 at 0.5163 0.4934 0.0157; neighbours 2 O at 1.65–1.98 Å, 4 F at 1.91–2.09 Å
V ×1 at 0.9890 0.9936 0.4853; neighbours 3 O at 1.72–2.13 Å, 3 F at 1.89–1.99 Å
V ×1 at 0.0029 0.9841 0.9780; neighbours 3 O at 1.67–2.11 Å, 3 F at 1.90–2.06 Å
O ×1 at 0.1826 0.2965 0.5610; neighbours 2 V at 1.88–1.90 Å, 1 Mg at 1.97 Å
O ×1 at 0.1949 0.6780 0.9406; neighbours 2 V at 1.88–1.98 Å, 1 Mg at 1.94 Å
O ×1 at 0.7812 0.3153 0.0493; neighbours 2 V at 1.65–2.11 Å
O ×1 at 0.8166 0.7089 0.4773; neighbours 2 V at 1.72–2.05 Å, 1 Mg at 2.17 Å
O ×1 at 0.9021 0.9970 0.7642; neighbours 2 V at 1.67–2.13 Å, 1 Mg at 2.32 Å
F ×1 at 0.1098 0.0056 0.2471; neighbours 2 V at 1.89–2.06 Å
F ×1 at 0.3123 0.1861 0.9476; neighbours 2 V at 1.90–1.93 Å
F ×1 at 0.2943 0.7948 0.5760; neighbours 2 V at 1.97–1.99 Å, 1 Mg at 2.13 Å
F ×1 at 0.3796 0.5223 0.2554; neighbours 2 V at 1.87–1.92 Å
F ×1 at 0.6373 0.4901 0.7485; neighbours 1 Mg at 1.97 Å, 2 V at 2.03–2.09 Å
F ×1 at 0.6844 0.1794 0.4202; neighbours 2 V at 1.89–1.93 Å
F ×1 at 0.6955 0.8146 0.0674; neighbours 2 V at 1.91 Å
Volume 195.1 Å³ per formula unit, formation energy −48.01 eV per formula unit

### MgV6O11F
Space group P1 (No. 1), 19 atoms in the conventional cell
Cell: a = 5.013 Å, b = 5.034 Å, c = 8.383 Å, α = 88.98 °, β = 89.51 °, γ = 78.88 °
Mg ×1 at 0.4671 0.0646 0.3212; neighbours 5 O at 1.90–2.34 Å, 1 F at 1.95 Å
V ×1 at 0.9768 0.9722 0.9783; neighbours 5 O at 1.64–2.03 Å, 1 F at 2.16 Å, 1 V at 2.77 Å
V ×1 at 0.0095 0.0072 0.6487; neighbours 6 O at 1.86–2.08 Å, 2 V at 2.57–2.77 Å
V ×1 at 0.9939 0.9760 0.3431; neighbours 5 O at 1.91–2.04 Å, 1 F at 2.05 Å, 1 V at 2.57 Å
V ×1 at 0.4151 0.4062 0.8314; neighbours 5 O at 1.74–1.94 Å
V ×1 at 0.5827 0.5648 0.1453; neighbours 5 O at 1.89–2.07 Å
V ×1 at 0.5703 0.5659 0.5098; neighbours 5 O at 1.77–1.97 Å
O ×1 at 0.8355 0.8265 0.8372; neighbours 2 V at 1.64–2.08 Å
O ×1 at 0.7754 0.8145 0.5022; neighbours 3 V at 1.77–2.08 Å, 1 Mg at 2.34 Å
O ×1 at 0.7866 0.8492 0.1714; neighbours 3 V at 1.93–2.02 Å, 1 Mg at 2.16 Å
O ×1 at 0.6966 0.2997 0.9855; neighbours 3 V at 1.91–1.95 Å
O ×1 at 0.6850 0.2980 0.6657; neighbours 3 V at 1.87–1.97 Å
O ×1 at 0.7003 0.3196 0.3340; neighbours 1 Mg at 1.90 Å, 3 V at 1.97–2.04 Å
O ×1 at 0.2999 0.6698 0.9956; neighbours 3 V at 1.89–2.00 Å
O ×1 at 0.2994 0.6729 0.6651; neighbours 3 V at 1.88–2.00 Å
O ×1 at 0.3325 0.7134 0.3346; neighbours 3 V at 1.94–2.07 Å, 1 Mg at 2.01 Å
O ×1 at 0.1967 0.1760 0.8321; neighbours 3 V at 1.74–2.08 Å
O ×1 at 0.1824 0.1652 0.4862; neighbours 2 V at 1.86–1.91 Å, 1 Mg at 1.98 Å
F ×1 at 0.1803 0.1522 0.1626; neighbours 1 Mg at 1.95 Å, 2 V at 2.05–2.16 Å
Volume 207.6 Å³ per formula unit, formation energy −47.85 eV per formula unit

### MgV4O6F4
Space group P1 (No. 1), 15 atoms in the conventional cell
Cell: a = 4.842 Å, b = 5.311 Å, c = 6.754 Å, α = 100.51 °, β = 110.47 °, γ = 92.31 °
Mg ×1 at 0.7783 0.6467 0.5540; neighbours 3 F at 1.89–2.03 Å, 3 O at 1.94–2.31 Å
V ×1 at 0.0923 0.7002 0.1879; neighbours 4 O at 1.94–2.01 Å, 2 F at 1.95–2.11 Å, 1 V at 2.75 Å
V ×1 at 0.4240 0.7985 0.8270; neighbours 4 O at 1.88–1.98 Å, 2 F at 2.08 Å, 1 V at 2.79 Å
V ×1 at 0.5987 0.2091 0.1834; neighbours 4 O at 1.77–1.99 Å, 2 F at 1.99–2.11 Å, 1 V at 2.79 Å
V ×1 at 0.9302 0.3121 0.8235; neighbours 4 O at 1.74–1.96 Å, 2 F at 2.01–2.14 Å, 1 V at 2.75 Å
O ×1 at 0.7712 0.6348 0.8924; neighbours 3 V at 1.88–2.01 Å, 1 Mg at 2.31 Å
O ×1 at 0.6331 0.1396 0.9053; neighbours 3 V at 1.91–1.96 Å
O ×1 at 0.1401 0.4852 0.7193; neighbours 2 V at 1.74–1.97 Å, 1 Mg at 2.04 Å
O ×1 at 0.8117 0.5153 0.2764; neighbours 2 V at 1.77–1.96 Å, 1 Mg at 1.94 Å
O ×1 at 0.3772 0.8881 0.1111; neighbours 3 V at 1.86–1.98 Å
O ×1 at 0.2238 0.3719 0.0969; neighbours 3 V at 1.86–1.99 Å
F ×1 at 0.3993 0.7604 0.5080; neighbours 1 Mg at 1.89 Å, 2 V at 2.09–2.11 Å
F ×1 at 0.9504 0.0195 0.2895; neighbours 2 V at 1.95–1.99 Å
F ×1 at 0.0324 0.9654 0.7134; neighbours 1 Mg at 1.94 Å, 2 V at 2.01–2.08 Å
F ×1 at 0.6104 0.2750 0.5035; neighbours 1 Mg at 2.03 Å, 2 V at 2.11–2.14 Å
Volume 159.0 Å³ per formula unit, formation energy −41.59 eV per formula unit

### MgV4O5F7
Space group P1 (No. 1), 17 atoms in the conventional cell
Cell: a = 5.167 Å, b = 5.488 Å, c = 7.098 Å, α = 94.01 °, β = 90.77 °, γ = 90.99 °
Mg ×1 at 0.4857 0.1073 0.2103; neighbours 4 F at 1.95–2.09 Å, 2 O at 1.97–2.03 Å
V ×1 at 0.5171 0.5072 0.5204; neighbours 2 O at 1.67–1.94 Å, 4 F at 1.91–2.08 Å
V ×1 at 0.4398 0.5242 0.0042; neighbours 3 O at 1.63–2.00 Å, 3 F at 1.98–2.30 Å
V ×1 at 0.0228 0.9926 0.4869; neighbours 2 O at 1.84–2.01 Å, 4 F at 1.94–2.04 Å
V ×1 at 0.9821 0.9867 0.9858; neighbours 3 O at 1.64–2.01 Å, 3 F at 1.94–2.01 Å
O ×1 at 0.1256 0.9944 0.2396; neighbours 2 V at 1.84–1.94 Å, 1 Mg at 1.97 Å
O ×1 at 0.1871 0.6795 0.9476; neighbours 2 V at 1.63–2.01 Å
O ×1 at 0.4233 0.4702 0.2540; neighbours 2 V at 1.82–1.94 Å, 1 Mg at 2.03 Å
O ×1 at 0.5967 0.4985 0.7480; neighbours 2 V at 1.67–2.00 Å
O ×1 at 0.9200 0.9880 0.7581; neighbours 2 V at 1.64–2.01 Å
F ×1 at 0.2039 0.3011 0.5558; neighbours 2 V at 1.95–1.99 Å
F ×1 at 0.3087 0.1836 0.9545; neighbours 2 V at 1.98–2.01 Å, 1 Mg at 2.09 Å
F ×1 at 0.3364 0.8086 0.5487; neighbours 2 V at 1.91–1.98 Å
F ×1 at 0.6911 0.1775 0.4413; neighbours 1 Mg at 1.95 Å, 2 V at 2.04–2.08 Å
F ×1 at 0.6628 0.8213 0.0754; neighbours 2 V at 2.00 Å, 1 Mg at 2.02 Å
F ×1 at 0.7758 0.2682 0.0606; neighbours 2 V at 1.94–2.30 Å, 1 Mg at 2.07 Å
F ×1 at 0.8210 0.6911 0.4497; neighbours 2 V at 1.94 Å
Volume 200.8 Å³ per formula unit, formation energy −48.40 eV per formula unit